## Relaxed crystal structures (calculated, from a machine-learned potential, ±0.04 eV per atom)

Ho2ZrS5
Space group Pnma (No. 62), 32 atoms in the conventional cell
Cell: a = 11.439 Å, b = 7.685 Å, c = 7.190 Å
Ho ×8 at 0.6789 0.9976 0.0227
Zr ×4 at 0.5064 0.2500 0.5771
S ×8 at 0.4053 0.4621 0.3377
S ×4 at 0.6821 0.2500 0.3308
S ×4 at 0.5027 0.2500 0.9506
S ×4 at 0.2905 0.2500 0.6909
Volume 158.0 Å³ per formula unit, formation energy -17.46 eV per formula unit

Li4CoV3P4O16
Space group Pm (No. 6), 28 atoms in the conventional cell
Cell: a = 4.675 Å, b = 5.949 Å, c = 10.248 Å, β = 90.04 °
Li ×2 at 0.0031 0.7515 0.0033
Li ×2 at 0.4993 0.2506 0.4988
V ×1 at 0.4823 0.0000 0.7737
V ×1 at 0.5185 0.5000 0.2260
V ×1 at 0.9810 0.5000 0.7259
Co ×1 at 0.0247 0.0000 0.2765
P ×1 at 0.0836 0.5000 0.4081
P ×1 at 0.4120 0.5000 0.9095
P ×1 at 0.5907 0.0000 0.0925
P ×1 at 0.9119 0.0000 0.5887
O ×1 at 0.2079 0.5000 0.5466
O ×2 at 0.2195 0.7053 0.3368
O ×1 at 0.2365 0.0000 0.5944
O ×1 at 0.2660 0.0000 0.0987
O ×2 at 0.2735 0.7049 0.8392
O ×1 at 0.2912 0.5000 0.0485
O ×1 at 0.7093 0.0000 0.9528
O ×2 at 0.7295 0.2046 0.1624
O ×1 at 0.7363 0.5000 0.9043
O ×1 at 0.7591 0.5000 0.4051
O ×2 at 0.7735 0.2048 0.6591
O ×1 at 0.7919 0.0000 0.4494
Volume 285.0 Å³ per formula unit, formation energy -70.02 eV per formula unit

CsU2F9
Space group P1 (No. 1), 24 atoms in the conventional cell
Cell: a = 7.246 Å, b = 8.098 Å, c = 8.371 Å, α = 102.98 °, β = 114.80 °, γ = 107.81 °
Cs ×1 at 0.9778 0.7685 0.5793
Cs ×1 at 0.0536 0.2252 0.4801
U ×1 at 0.4037 0.2287 0.1422
U ×1 at 0.2963 0.7452 0.2132
U ×1 at 0.7541 0.1252 0.8502
U ×1 at 0.6123 0.6715 0.9400
F ×1 at 0.5312 0.4895 0.6762
F ×1 at 0.9774 0.7826 0.1753
F ×1 at 0.8441 0.8783 0.8797
F ×1 at 0.4400 0.1301 0.7046
F ×1 at 0.7190 0.3729 0.4091
F ×1 at 0.5720 0.4283 0.0289
F ×1 at 0.3812 0.0662 0.3312
F ×1 at 0.6730 0.1632 0.0870
F ×1 at 0.2611 0.9049 0.0015
F ×1 at 0.6319 0.9398 0.5410
F ×1 at 0.9469 0.4497 0.9760
F ×1 at 0.2729 0.5790 0.9120
F ×1 at 0.2041 0.6428 0.3897
F ×1 at 0.6429 0.8494 0.2128
F ×1 at 0.4682 0.8423 0.7965
F ×1 at 0.0872 0.2143 0.1492
F ×1 at 0.0982 0.1701 0.8472
F ×1 at 0.4407 0.5328 0.2567
Volume 193.8 Å³ per formula unit, formation energy -45.65 eV per formula unit

MgCuNdW2O8
Space group P1 (No. 1), 13 atoms in the conventional cell
Cell: a = 5.147 Å, b = 5.887 Å, c = 6.114 Å, α = 70.54 °, β = 86.62 °, γ = 73.32 °
Nd ×1 at 0.4847 0.9169 0.7305
Mg ×1 at 0.8156 0.9602 0.2299
Cu ×1 at 0.3464 0.8142 0.3135
W ×1 at 0.8745 0.4116 0.3423
W ×1 at 0.3136 0.3864 0.0871
O ×1 at 0.0386 0.1820 0.6036
O ×1 at 0.6853 0.6846 0.4758
O ×1 at 0.0749 0.1605 0.1663
O ×1 at 0.6252 0.5704 0.0607
O ×1 at 0.5462 0.1232 0.9752
O ×1 at 0.1918 0.6183 0.8182
O ×1 at 0.5734 0.2125 0.3809
O ×1 at 0.1049 0.6396 0.2461
Volume 167.2 Å³ per formula unit, formation energy -30.10 eV per formula unit

## Relaxed crystal structure (±3 kJ/mol per atom)

FeTe
Space group P6_3/mmc (No. 194), 4 atoms in the conventional cell
Cell: a = 4.130 Å, c = 5.238 Å
Fe ×2; neighbours 2 Fe at 2.62 Å, 6 Te at 2.72 Å
Te ×2; neighbours 6 Fe at 2.72 Å
Volume 38.7 Å³ per formula unit, formation energy -3 kJ/mol
Same arrangement of atoms: PdBi, PdTe, NiTe, CoSb